# Ba3SrCo4O12 polymorphs (computed, ±7 meV/atom)

A) Pmm2, 252.4 Å³ per formula unit, energy above the lowest 0 meV/atom; a = 4.706 Å, b = 5.568 Å, c = 9.631 Å
   Ba: 12 O at 2.76–2.97 Å
   Sr: 12 O at 2.72–2.93 Å
   Co: 6 O at 1.87 Å, 2 Co at 2.34–2.36 Å
   O: 2 Co at 1.87 Å, 2 to 4 Ba at 2.76–2.97 Å, 0 to 2 Sr at 2.72–2.93 Å
B) P1, 252.3 Å³ per formula unit, energy above the lowest 0 meV/atom; a = 4.706 Å, b = 5.567 Å, c = 9.630 Å, α = 90.0 °, β = 90.0 °, γ = 90.5 °
   Ba: 12 O at 2.76–2.97 Å
   Sr: 12 O at 2.72–2.97 Å
   Co: 6 O at 1.87 Å, 2 Co at 2.35 Å
   O: 2 Co at 1.87 Å, 2 to 4 Ba at 2.76–2.97 Å, 0 to 2 Sr at 2.72–2.97 Å